## Crystal structure (calculated, machine-learned potential, ±0.7 kcal/mol per atom)

### Na4CoAuO5
Space group Cmcm (No. 63), 44 atoms in the conventional cell
Cell: a = 9.462 Å, b = 5.743 Å, c = 10.407 Å
Na ×8 at 0.1866 0.6741 0.2500
Na ×8 at 0.6712 0.5000 0.0000
Co ×4 at 0.5000 0.7294 0.2500
Au ×4 at 0.0000 0.5000 0.0000
O ×16 at 0.3603 0.1524 0.6164
O ×4 at 0.5000 0.4250 0.2500
Volume 141.4 Å³ per formula unit, formation energy -337 kcal/mol